Crystal structure (computed, ±0.7 kcal/mol per atom)

### MgRhF6
Space group R-3 (No. 148), 24 atoms in the conventional cell
Cell: a = 4.964 Å, c = 13.476 Å
Mg ×3 at 0.3333 0.6667 0.1667
Rh ×3 at 0.0000 0.0000 0.0000
F ×18 at 0.2948 0.3240 0.0820
Volume 95.9 Å³ per formula unit, formation energy -437 kcal/mol